Relaxed crystal structure (calculated, ±0.03 eV per atom)

### MnCr3O8
Space group Cmc2_1 (No. 36), 48 atoms in the conventional cell
Cell: a = 5.742 Å, b = 9.845 Å, c = 8.686 Å
Mn ×4 at 0.5000 0.3399 0.5185; neighbours 6 O at 1.85–1.95 Å
Cr ×8 at 0.2492 0.4162 0.7998; neighbours 6 O at 1.80–1.98 Å
Cr ×4 at 0.5000 0.1693 0.7773; neighbours 6 O at 1.82–2.02 Å
O ×8 at 0.2573 0.4219 0.3965; neighbours 2 Cr at 1.80–2.02 Å, 1 Mn at 1.93 Å
O ×4 at 0.5000 0.4766 0.6645; neighbours 1 Mn at 1.85 Å, 2 Cr at 1.95 Å
O ×4 at 0.5000 0.3235 0.9046; neighbours 3 Cr at 1.88–1.93 Å
O ×4 at 0.5000 0.0019 0.6871; neighbours 3 Cr at 1.82–1.93 Å
O ×8 at 0.2848 0.2625 0.6539; neighbours 1 Mn at 1.87 Å, 2 Cr at 1.88–1.98 Å
O ×4 at 0.5000 0.8228 0.8898; neighbours 2 Cr at 1.87 Å, 1 Mn at 1.95 Å
Volume 122.7 Å³ per formula unit, formation energy -22.41 eV per formula unit